Relaxed crystal structure (calculated, ±0.7 kcal/mol per atom)

### Na2Zn3S4
Space group C2/c (No. 15), 36 atoms in the conventional cell
Cell: a = 12.856 Å, b = 9.700 Å, c = 6.023 Å, β = 103.18 °
Na ×8 at 0.2463 0.8712 0.7586; neighbours 6 S at 2.80–3.13 Å
Zn ×4 at 0.5000 0.7494 0.7500; neighbours 4 S at 2.34 Å
Zn ×4 at 0.5000 0.9610 0.2500; neighbours 4 S at 2.30–2.48 Å
Zn ×4 at 0.5000 0.5421 0.2500; neighbours 4 S at 2.29–2.49 Å
S ×8 at 0.8879 0.6185 0.9687; neighbours 3 Zn at 2.30–2.48 Å, 3 Na at 2.80–3.13 Å
S ×8 at 0.8870 0.8840 0.4209; neighbours 3 Zn at 2.29–2.49 Å, 3 Na at 2.86–3.09 Å
Volume 182.8 Å³ per formula unit, formation energy -223 kcal/mol